Relaxed crystal structures (computed, ±1.2 kcal/mol per atom)

HoNiPb
Space group Pnma (No. 62), 12 atoms in the conventional cell
Cell: a = 7.075 Å, b = 4.507 Å, c = 7.655 Å
Ho ×4; neighbours 6 Ni at 3.00–3.29 Å, 6 Pb at 3.11–3.21 Å, 6 Ho at 3.59–4.51 Å
Ni ×4; neighbours 4 Pb at 2.60–2.83 Å, 6 Ho at 3.00–3.29 Å
Pb ×4; neighbours 4 Ni at 2.60–2.83 Å, 6 Ho at 3.11–3.21 Å
Volume 61.0 Å³ per formula unit, formation energy -42 kcal/mol

Ho12Ni6Pb
Space group Im-3 (No. 204), 38 atoms in the conventional cell
Cell: a = 9.578 Å
Ho ×24; neighbours 4 Ni at 2.61–3.44 Å, 1 Pb at 3.41 Å, 10 Ho at 3.54–3.79 Å
Ni ×12; neighbours 1 Ni at 2.38 Å, 8 Ho at 2.61–3.44 Å
Pb ×2; neighbours 12 Ho at 3.41 Å
Volume 439.4 Å³ per formula unit, formation energy -173 kcal/mol

Ho2NiSb4
Space group P-4m2 (No. 115), 7 atoms in the conventional cell
Cell: a = 4.275 Å, c = 9.136 Å
Ho ×2; neighbours 2 Ni at 3.03 Å, 9 Sb at 3.16–3.37 Å, 4 Ho at 4.28 Å
Ni ×1; neighbours 4 Sb at 2.47 Å, 4 Ho at 3.03 Å
Sb ×1; neighbours 4 Sb at 3.02 Å, 4 Ho at 3.23 Å
Sb ×1; neighbours 4 Sb at 3.02 Å, 4 Ho at 3.23 Å
Sb ×2; neighbours 2 Ni at 2.47 Å, 5 Ho at 3.16–3.37 Å
Volume 167.0 Å³ per formula unit, formation energy -140 kcal/mol


Relaxed crystal structures (±0.05 eV per atom)

Ho2Ni3Si5
Space group Ibam (No. 72), 40 atoms in the conventional cell
Cell: a = 9.574 Å, b = 11.021 Å, c = 5.582 Å
Ho ×8; neighbours 10 Si at 2.83–3.10 Å, 7 Ni at 2.95–3.34 Å, 4 Ho at 3.84–4.02 Å
Si ×4; neighbours 4 Ni at 2.31 Å, 4 Ho at 3.02 Å
Si ×8; neighbours 3 Ni at 2.29–2.57 Å, 2 Si at 2.45 Å, 4 Ho at 3.05–3.10 Å
Si ×8; neighbours 3 Ni at 2.26–2.34 Å, 2 Si at 2.45 Å, 4 Ho at 2.83–3.00 Å
Ni ×8; neighbours 5 Si at 2.26–2.31 Å, 5 Ho at 2.95–3.34 Å
Ni ×4; neighbours 6 Si at 2.34–2.57 Å, 2 Ni at 2.79 Å, 4 Ho at 3.23 Å
Volume 147.3 Å³ per formula unit, formation energy -7.87 eV per formula unit

HoNiSn4
Space group Cmmm (No. 65), 24 atoms in the conventional cell
Cell: a = 4.341 Å, b = 28.181 Å, c = 4.391 Å
Ho ×4; neighbours 10 Sn at 3.15–3.41 Å, 6 Ho at 3.90–4.39 Å
Ni ×4; neighbours 8 Sn at 2.61–2.72 Å, 1 Ni at 2.92 Å
Sn ×4; neighbours 2 Ni at 2.72 Å, 5 Sn at 3.07–3.09 Å, 2 Ho at 3.20 Å
Sn ×4; neighbours 2 Sn at 2.94 Å, 6 Ho at 3.15–3.41 Å
Sn ×4; neighbours 2 Ni at 2.71 Å, 5 Sn at 3.09 Å, 2 Ho at 3.21 Å
Sn ×2; neighbours 4 Ni at 2.61 Å, 6 Sn at 3.09 Å
Sn ×2; neighbours 4 Ni at 2.64 Å, 6 Sn at 3.07–3.09 Å
Volume 134.3 Å³ per formula unit, formation energy -2.61 eV per formula unit

HoNiSn
Space group P-62m (No. 189), 9 atoms in the conventional cell
Cell: a = 7.203 Å, c = 3.864 Å
Ho ×3; neighbours 5 Ni at 2.92 Å, 6 Sn at 3.10–3.21 Å, 6 Ho at 3.79–3.86 Å
Ni ×1; neighbours 6 Sn at 2.68 Å, 3 Ho at 2.93 Å
Ni ×2; neighbours 3 Sn at 2.71 Å, 6 Ho at 2.92 Å
Sn ×3; neighbours 4 Ni at 2.68–2.71 Å, 6 Ho at 3.10–3.21 Å, 2 Sn at 3.22 Å
Volume 57.9 Å³ per formula unit, formation energy -2.33 eV per formula unit

Ho6Ni2Sn
Space group Immm (No. 71), 36 atoms in the conventional cell
Cell: a = 9.152 Å, b = 9.511 Å, c = 10.055 Å
Ho ×8; neighbours 2 Ni at 2.73–3.15 Å, 2 Sn at 3.06–3.31 Å, 12 Ho at 3.37–4.71 Å
Ho ×8; neighbours 3 Ni at 2.87–3.10 Å, 2 Sn at 3.19–3.56 Å, 10 Ho at 3.45–3.83 Å
Ho ×8; neighbours 3 Ni at 2.70–2.88 Å, 1 Sn at 3.31 Å, 10 Ho at 3.37–3.71 Å
Ni ×4; neighbours 8 Ho at 2.73–3.10 Å, 1 Ni at 2.84 Å
Ni ×4; neighbours 1 Ni at 2.47 Å, 8 Ho at 2.70–3.15 Å
Sn ×2; neighbours 12 Ho at 3.31–3.56 Å
Sn ×2; neighbours 8 Ho at 3.06–3.19 Å
Volume 218.8 Å³ per formula unit, formation energy -3.98 eV per formula unit

HoNiSn2
Space group Pnma (No. 62), 48 atoms in the conventional cell
Cell: a = 15.908 Å, b = 4.387 Å, c = 14.383 Å
Ho ×4; neighbours 9 Sn at 3.08–3.86 Å, 6 Ni at 3.24–3.40 Å, 4 Ho at 3.73–4.39 Å
Ho ×4; neighbours 5 Ni at 3.07–3.60 Å, 9 Sn at 3.09–3.42 Å, 4 Ho at 3.73–4.39 Å
Ho ×4; neighbours 9 Sn at 3.10–3.51 Å, 4 Ni at 3.10–3.20 Å, 4 Ho at 3.78–4.39 Å
Ni ×4; neighbours 5 Sn at 2.51–2.71 Å, 5 Ho at 3.07–3.40 Å
Ni ×4; neighbours 5 Sn at 2.46–2.75 Å, 5 Ho at 3.10–3.60 Å
Ni ×4; neighbours 5 Sn at 2.50–2.63 Å, 5 Ho at 3.20–3.45 Å
Sn ×4; neighbours 3 Ni at 2.46–2.63 Å, 3 Sn at 2.94–3.22 Å, 4 Ho at 3.11–3.31 Å
Sn ×4; neighbours 1 Ni at 2.50 Å, 4 Sn at 2.96–3.22 Å, 4 Ho at 3.10–3.51 Å
Sn ×4; neighbours 3 Ni at 2.51–2.71 Å, 5 Sn at 2.94–3.42 Å, 4 Ho at 3.10–3.18 Å
Sn ×4; neighbours 3 Ni at 2.50–2.57 Å, 6 Ho at 3.08–3.16 Å
Sn ×4; neighbours 2 Ni at 2.59–2.62 Å, 5 Ho at 3.37–3.86 Å, 2 Sn at 3.42 Å
Sn ×4; neighbours 3 Ni at 2.54–2.75 Å, 4 Ho at 3.09–3.38 Å, 4 Sn at 3.22 Å
Volume 83.7 Å³ per formula unit, formation energy -2.72 eV per formula unit

Ho2O3
Space group P-3m1 (No. 164), 5 atoms in the conventional cell
Cell: a = 3.637 Å, c = 5.763 Å
Ho ×2; neighbours 7 O at 2.18–2.54 Å
O ×2; neighbours 4 Ho at 2.18–2.30 Å
O ×1; neighbours 6 Ho at 2.54 Å
Volume 66.0 Å³ per formula unit, formation energy -19.32 eV per formula unit

HoO3
Space group P6_3/m (No. 176), 8 atoms in the conventional cell
Cell: a = 6.405 Å, c = 3.377 Å
Ho ×2; neighbours 9 O at 2.28–2.38 Å
O ×6; neighbours 3 Ho at 2.28–2.38 Å
Volume 60.0 Å³ per formula unit, formation energy -6.36 eV per formula unit

Ho2O3
Space group P-4m2 (No. 115), 5 atoms in the conventional cell
Cell: a = 3.739 Å, c = 5.461 Å
Ho ×2; neighbours 6 O at 2.20–2.44 Å
O ×1; neighbours 4 Ho at 2.20 Å
O ×1; neighbours 4 Ho at 2.20 Å
O ×1; neighbours 4 Ho at 2.44 Å
Volume 76.3 Å³ per formula unit, formation energy -18.22 eV per formula unit